Polymorphs of CoMn2O6 (computed, from a machine-learned potential, ±1.4 kcal/mol)

A) Cmce, 93.5 Å³ per formula unit, relative energy 1.4 kcal/mol; a = 8.518 Å, b = 4.899 Å, c = 8.962 Å
   Mn (0.167, 0.000, 0.500): 6 O at 1.90 Å
   Co (0.000, 0.500, 0.500): 6 O at 1.88 Å
   O (0.000, 0.330, 0.106): 1 Co at 1.88 Å, 2 Mn at 1.90 Å
   O (0.165, 0.335, 0.394): 1 Co at 1.88 Å, 2 Mn at 1.90 Å

B) C2/m, 92.1 Å³ per formula unit, relative energy 0.0 kcal/mol; a = 12.001 Å, b = 2.843 Å, c = 5.494 Å, β = 100.6 °
   Mn (0.666, 0.000, 0.831): 6 O at 1.89–1.91 Å
   Co (0.500, 0.500, 0.500): 6 O at 1.87 Å
   O (0.658, 0.500, 0.600): 1 Co at 1.87 Å, 2 Mn at 1.90 Å
   O (0.993, 0.500, 0.274): 2 Co at 1.88 Å, 1 Mn at 1.89 Å
   O (0.827, 0.000, 0.937): 3 Mn at 1.90 Å


Polymorphs of Li2CoMn3O8 (±2 kcal/mol)

A) P6_3mc, 132.7 Å³ per formula unit, energy above the lowest 12.5 kcal/mol
   Li: 4 O at 1.75–2.06 Å
   Mn: 6 O at 1.89–1.91 Å, 2 Mn at 2.80 Å
   Co: 6 O at 2.03–2.15 Å
   O: 1 Li at 1.75–2.06 Å, 2 to 3 Mn at 1.89–1.91 Å, 0 to 1 Co at 2.03–2.15 Å

B) C2/c, 133.0 Å³ per formula unit, energy above the lowest 0.0 kcal/mol
   Li: 4 O at 1.88–1.97 Å
   Mn: 6 O at 1.89–2.12 Å
   Co: 6 O at 1.92 Å
   O: 1 Li at 1.88–1.97 Å, 2 to 3 Mn at 1.89–2.12 Å, 0 to 1 Co at 1.92 Å

C) P2/m, 133.4 Å³ per formula unit, energy above the lowest 3.3 kcal/mol
   Li: 4 O at 1.91–2.01 Å
   Mn: 6 O at 1.88–1.94 Å
   Co: 6 O at 1.91–2.08 Å
   O: 2 to 3 Mn at 1.88–1.94 Å, 1 Li at 1.91–2.01 Å, 0 to 1 Co at 1.91–2.08 Å

D) P2_13, 134.7 Å³ per formula unit, energy above the lowest 3.0 kcal/mol
   Li: 4 to 6 O at 1.94–2.08 Å
   Mn: 6 O at 1.84–1.96 Å
   Co: 4 O at 1.93–1.96 Å
   O: 2 to 3 Mn at 1.84–1.96 Å, 0 to 2 Li at 1.94–2.08 Å, 0 to 1 Co at 1.93–1.96 Å


Polymorphs of Li9Co5Mn2O16 (±7 meV/atom)

1) Cm, 259.1 Å³ per formula unit, relative energy 84 meV/atom
   Li: 5 to 6 O at 1.88–2.39 Å
   Mn: 6 O at 1.85–1.96 Å, 2 Mn at 2.81 Å
   Co: 6 O at 1.80–2.07 Å
   O: 1 to 3 Co at 1.80–2.07 Å, 0 to 2 Mn at 1.85–1.96 Å, 2 to 5 Li at 1.88–2.39 Å

2) P-1, 254.6 Å³ per formula unit, relative energy 0 meV/atom
   Li: 6 O at 1.97–2.16 Å
   Mn: 6 O at 1.89–1.93 Å, 1 Mn at 2.79 Å
   Co: 6 O at 1.90–1.93 Å
   O: 0 to 2 Mn at 1.89–1.93 Å, 3 to 4 Li at 1.97–2.16 Å, 0 to 3 Co at 1.90–1.93 Å

3) P-1, 256.6 Å³ per formula unit, relative energy 46 meV/atom
   Li: 6 O at 1.94–2.26 Å
   Mn: 6 O at 1.88–1.92 Å, 2 Mn at 2.81 Å
   Co: 6 O at 1.87–1.98 Å
   O: 0 to 2 Mn at 1.88–1.92 Å, 1 to 3 Co at 1.87–1.98 Å, 3 to 4 Li at 1.94–2.26 Å

4) Pm, 257.7 Å³ per formula unit, relative energy 47 meV/atom
   Li: 6 O at 1.86–2.32 Å
   Mn: 6 O at 1.76–2.03 Å, 2 Mn at 2.81 Å
   Co: 6 O at 1.82–2.05 Å
   O: 0 to 2 Mn at 1.76–2.03 Å, 3 to 5 Li at 1.86–2.32 Å, 0 to 3 Co at 1.82–2.05 Å


Polymorphs of Li3CoMn2O6

A) P-1, 103.4 Å³ per formula unit, energy above the lowest 6 meV/atom; a = 2.931 Å, b = 5.888 Å, c = 6.370 Å, α = 103.0 °, β = 102.9 °, γ = 94.6 °
   Li: 6 O at 2.06–2.36 Å
   Mn: 6 O at 1.90–2.24 Å, 1 Mn at 2.80 Å
   Co: 6 O at 1.92–1.96 Å
   O: 1 to 3 Mn at 1.90–2.24 Å, 0 to 2 Co at 1.92–1.96 Å, 3 Li at 2.06–2.36 Å

B) C2/m, 103.4 Å³ per formula unit, energy above the lowest 9 meV/atom; a = 14.862 Å, b = 2.813 Å, c = 5.167 Å, β = 106.8 °
   Li: 6 O at 2.06–2.33 Å
   Mn: 6 O at 1.92–2.26 Å, 2 Mn at 2.81 Å
   Co: 6 O at 1.92–1.96 Å
   O: 0 to 2 Co at 1.92–1.96 Å, 3 Li at 2.06–2.33 Å, 1 to 3 Mn at 1.92–2.26 Å

C) C2/m, 104.2 Å³ per formula unit, energy above the lowest 7 meV/atom; a = 9.597 Å, b = 2.808 Å, c = 8.703 Å, β = 117.3 °
   Li: 6 O at 1.97–2.40 Å
   Mn: 6 O at 1.92–2.31 Å, 2 Mn at 2.81 Å
   Co: 6 O at 1.92–1.96 Å
   O: 0 to 2 Co at 1.92–1.96 Å, 3 Li at 1.97–2.40 Å, 1 to 3 Mn at 1.92–2.31 Å

D) C2/m, 102.9 Å³ per formula unit, energy above the lowest 0 meV/atom; a = 5.140 Å, b = 2.810 Å, c = 14.270 Å, β = 93.2 °
   Li: 6 O at 2.06–2.21 Å
   Mn: 6 O at 1.92–2.22 Å, 2 Mn at 2.81 Å
   Co: 6 O at 1.93–1.96 Å
   O: 0 to 3 Mn at 1.92–2.22 Å, 3 Li at 2.06–2.21 Å, 0 to 3 Co at 1.93–1.96 Å

E) P1, 105.2 Å³ per formula unit, energy above the lowest 26 meV/atom; a = 2.902 Å, b = 5.016 Å, c = 7.688 Å, α = 77.6 °, β = 80.9 °, γ = 75.7 °
   Li: 6 O at 1.98–2.40 Å
   Mn: 6 O at 1.87–2.19 Å
   Co: 6 O at 2.03–2.13 Å
   O: 1 to 3 Mn at 1.87–2.19 Å, 3 Li at 1.98–2.40 Å, 0 to 2 Co at 2.03–2.13 Å

F) C2, 104.9 Å³ per formula unit, energy above the lowest 9 meV/atom; a = 5.134 Å, b = 8.587 Å, c = 5.118 Å, β = 111.6 °
   Li: 6 O at 2.01–2.31 Å
   Mn: 6 O at 1.88–2.16 Å
   Co: 6 O at 2.05–2.16 Å
   O: 2 Mn at 1.88–2.16 Å, 3 Li at 2.01–2.31 Å, 1 Co at 2.05–2.16 Å

G) C2/c, 105.5 Å³ per formula unit, energy above the lowest 10 meV/atom; a = 5.158 Å, b = 8.568 Å, c = 9.629 Å, β = 97.4 °
   Li: 6 O at 2.00–2.47 Å
   Mn: 6 O at 1.88–2.15 Å
   Co: 6 O at 2.04–2.17 Å
   O: 2 Mn at 1.88–2.15 Å, 3 Li at 2.00–2.47 Å, 1 Co at 2.04–2.17 Å

H) C2/m, 105.6 Å³ per formula unit, energy above the lowest 10 meV/atom; a = 9.624 Å, b = 8.563 Å, c = 5.164 Å, β = 97.2 °
   Li: 6 O at 2.00–2.49 Å
   Mn: 6 O at 1.88–2.16 Å
   Co: 6 O at 2.04–2.18 Å
   O: 2 Mn at 1.88–2.16 Å, 3 Li at 2.00–2.49 Å, 1 Co at 2.04–2.18 Å


JMn4Co8, J = Ce, Pr, Nd and Sm, space group I4/mmm (No. 139) (±1.2 kcal/mol per atom)

| compound | a (Å) | c (Å) | J–Co distance (Å) | formation energy (kcal/mol) |
| --- | --- | --- | --- | --- |
| CeMn4Co8 | 8.411 | 4.634 | 3.01 | 7 |
| PrMn4Co8 | 8.455 | 4.670 | 3.05 | 14 |
| NdMn4Co8 | 8.442 | 4.664 | 3.04 | 14 |
| SmMn4Co8 | 8.412 | 4.657 | 3.02 | 10 |


Polymorphs of CoMnP2O8 (±1.9 kcal/mol)

A) P2_1/m, 131.0 Å³ per formula unit, relative energy 0.0 kcal/mol; a = 4.709 Å, b = 5.763 Å, c = 9.657 Å, β = 91.3 °
   Mn: 6 O at 1.85–2.24 Å
   Co: 6 O at 1.92–2.14 Å
   P: 4 O at 1.51–1.56 Å
   O: 1 P at 1.51–1.56 Å, 0 to 1 Mn at 1.85–2.24 Å, 0 to 1 Co at 1.92–2.14 Å

B) P1, 137.5 Å³ per formula unit, relative energy 0.3 kcal/mol; a = 8.236 Å, b = 8.328 Å, c = 8.373 Å, α = 60.2 °, β = 61.0 °, γ = 60.9 °
   Mn: 6 O at 1.81–2.16 Å
   Co: 6 O at 1.88–2.18 Å
   P: 4 O at 1.48–1.56 Å
   O: 1 P at 1.48–1.56 Å, 0 to 1 Mn at 1.81–2.16 Å, 0 to 2 Co at 1.88–2.18 Å